Relaxed crystal structure (calculated, ±0.7 kcal/mol per atom)

BaSmMn4O12
Space group P4/mmm (No. 123), 18 atoms in the conventional cell
Cell: a = 5.299 Å, c = 7.471 Å
Ba ×1 at 0.5000 0.5000 0.0000
Sm ×1 at 0.0000 0.0000 0.5000
Mn ×4 at 0.0000 0.5000 0.7538
O ×8 at 0.2412 0.2412 0.7301
O ×2 at 0.0000 0.5000 0.5000
O ×2 at 0.0000 0.5000 0.0000
Volume 209.8 Å³ per formula unit, formation energy -762 kcal/mol

Crystal structures of BaCaSmFeO6 (±1.5 kcal/mol)

1) F-43m, 127.9 Å³ per formula unit, energy above the lowest 12.1 kcal/mol; a = 7.999 Å
   Ba (0.750, 0.750, 0.750): 12 O at 2.83 Å
   Ca (0.000, 0.000, 0.500): 6 O at 2.17 Å
   Sm (0.250, 0.250, 0.250): 12 O at 2.83 Å
   Fe (0.000, 0.500, 0.500): 6 O at 1.83 Å
   O (0.000, 0.729, 0.500): 1 Fe at 1.83 Å, 1 Ca at 2.17 Å, 2 Sm at 2.83 Å, 2 Ba at 2.83 Å
2) F-43m, 134.4 Å³ per formula unit, energy above the lowest 0.0 kcal/mol; a = 8.130 Å
   Ba (0.250, 0.250, 0.250): 12 O at 2.88 Å
   Ca (0.750, 0.750, 0.750): 12 O at 2.88 Å
   Sm (0.000, 0.500, 0.500): 6 O at 2.21 Å
   Fe (0.500, 0.000, 0.000): 6 O at 1.85 Å
   O (0.000, 0.500, 0.772): 1 Fe at 1.85 Å, 1 Sm at 2.21 Å, 2 Ba at 2.88 Å, 2 Ca at 2.88 Å

Crystal structures of Ba2MgCu3SmO7 (±7 meV/atom)

a) Cm, 203.9 Å³ per formula unit, energy above the lowest 63 meV/atom; a = 29.302 Å, b = 3.878 Å, c = 3.614 Å, β = 96.6 °
   Ba: 7 to 8 O at 2.67–3.62 Å
   Sm: 10 O at 2.22–3.26 Å
   Mg: 5 O at 1.90–2.24 Å
   Cu: 2 to 5 O at 1.81–2.28 Å
   O: 0 to 2 Cu at 1.81–2.28 Å, 0 to 4 Ba at 2.67–3.62 Å, 0 to 2 Mg at 1.90–2.24 Å, 0 to 4 Sm at 2.22–3.26 Å

b) Cm, 208.6 Å³ per formula unit, energy above the lowest 0 meV/atom; a = 28.362 Å, b = 3.802 Å, c = 3.886 Å, β = 95.4 °
   Ba: 8 to 9 O at 2.71–2.93 Å
   Sm: 8 O at 2.41–2.44 Å
   Mg: 3 O at 1.89–2.01 Å
   Cu: 2 to 5 O at 1.80–2.46 Å
   O: 0 to 2 Mg at 1.89–2.01 Å, 1 to 2 Cu at 1.80–2.46 Å, 1 to 4 Ba at 2.71–2.93 Å, 0 to 2 Sm at 2.41–2.44 Å

c) Cm, 201.4 Å³ per formula unit, energy above the lowest 87 meV/atom; a = 28.274 Å, b = 3.928 Å, c = 3.655 Å, β = 97.1 °
   Ba: 4 to 10 O at 2.52–3.52 Å
   Sm: 8 O at 2.17–3.29 Å
   Mg: 5 O at 2.08–2.57 Å
   Cu: 3 to 5 O at 1.90–2.07 Å
   O: 0 to 2 Cu at 1.90–2.07 Å, 0 to 4 Ba at 2.52–3.52 Å, 0 to 2 Mg at 2.08–2.57 Å, 0 to 2 Sm at 2.17–3.29 Å

Crystal structures of SmBi3 (±3 kJ/mol)

a) I4/mmm, 117.6 Å³ per formula unit, energy above the lowest 0.0 kJ/mol
   Sm: 12 Bi at 3.27–3.59 Å, 4 Sm at 4.62 Å
   Bi: 8 Bi at 3.27–3.59 Å, 4 Sm at 3.59 Å
   Bi: 4 Sm at 3.27 Å, 8 Bi at 3.59 Å

b) P6_3/mmc, 119.1 Å³ per formula unit, energy above the lowest 8.5 kJ/mol
   Sm: 12 Bi at 3.38–3.54 Å, 6 Sm at 4.93 Å
   Bi: 8 Bi at 3.25–3.62 Å, 4 Sm at 3.38–3.54 Å

Crystal structures of Sr2SmBiO6 (±1.5 kcal/mol)

A) Pn-3, 152.1 Å³ per formula unit, relative energy 8.7 kcal/mol
   Sr: 12 O at 2.99 Å
   Sr: 8 O at 2.52–3.08 Å
   Sm: 6 O at 2.27 Å
   Bi: 6 O at 2.08 Å
   O: 1 Bi at 2.08 Å, 1 Sm at 2.27 Å, 3 Sr at 2.52–3.08 Å
B) P2_1/c, 149.8 Å³ per formula unit, relative energy 0.0 kcal/mol
   Sr: 8 O at 2.50–3.00 Å
   Sm: 6 O at 2.28 Å
   Bi: 6 O at 2.09 Å
   O: 1 Bi at 2.09 Å, 1 Sm at 2.29 Å, 2 Sr at 2.50–2.61 Å
   O: 1 Bi at 2.10 Å, 1 Sm at 2.29 Å, 3 Sr at 2.52–3.00 Å
   O: 1 Bi at 2.09 Å, 1 Sm at 2.28 Å, 3 Sr at 2.53–2.99 Å
C) Fm-3m, 156.0 Å³ per formula unit, relative energy 26.7 kcal/mol
   Sr: 12 O at 3.02 Å
   Sm: 6 O at 2.22 Å
   Bi: 6 O at 2.05 Å
   O: 1 Bi at 2.05 Å, 1 Sm at 2.22 Å, 4 Sr at 3.02 Å

Relaxed crystal structures (±1.2 kcal/mol per atom)

### SmBi3
Space group P6_3/mmc (No. 194), 8 atoms in the conventional cell
Cell: a = 6.765 Å, c = 6.008 Å
Sm ×2; neighbours 12 Bi at 3.38–3.54 Å, 6 Sm at 4.93 Å
Bi ×6; neighbours 8 Bi at 3.25–3.62 Å, 4 Sm at 3.38–3.54 Å
Volume 119.1 Å³ per formula unit, formation energy -50 kcal/mol

### Be3Al2HSi6O18
Space group P6/mcc (No. 192), 60 atoms in the conventional cell
Cell: a = 9.184 Å, c = 9.178 Å
Be ×6; neighbours 4 O at 1.65 Å
Al ×4; neighbours 6 O at 1.90 Å
Si ×12; neighbours 4 O at 1.59–1.62 Å
H ×2
O ×12; neighbours 2 Si at 1.59 Å
O ×24; neighbours 1 Si at 1.62 Å, 1 Be at 1.65 Å, 1 Al at 1.90 Å
Volume 335.2 Å³ per formula unit, formation energy -2116 kcal/mol

### CoPO4
Space group Pna2_1 (No. 33), 24 atoms in the conventional cell
Cell: a = 10.417 Å, b = 7.271 Å, c = 5.035 Å
Co ×4; neighbours 4 O at 1.83–1.85 Å
P ×4; neighbours 4 O at 1.53 Å
O ×4; neighbours 1 P at 1.53 Å, 1 Co at 1.84 Å
O ×4; neighbours 1 P at 1.53 Å, 1 Co at 1.83 Å
O ×4; neighbours 1 P at 1.53 Å, 1 Co at 1.85 Å
O ×4; neighbours 1 P at 1.54 Å, 1 Co at 1.84 Å
Volume 95.3 Å³ per formula unit, formation energy -258 kcal/mol

### BaTl2
Space group P6_3/mmc (No. 194), 6 atoms in the conventional cell
Cell: a = 5.176 Å, c = 8.319 Å
Ba ×2; neighbours 12 Tl at 3.44–3.86 Å, 8 Ba at 4.16–5.18 Å
Tl ×4; neighbours 4 Tl at 3.08–3.42 Å, 6 Ba at 3.44–3.86 Å
Volume 96.5 Å³ per formula unit, formation energy -39 kcal/mol
Same arrangement of atoms: ThHg2, EuIn2

Relaxed crystal structures (±0.03 eV/atom)

Sm2BiO2
Space group I4/mmm (No. 139), 10 atoms in the conventional cell
Cell: a = 3.924 Å, c = 13.384 Å
Sm ×4 at 0.0000 0.0000 0.6639
Bi ×2 at 0.0000 0.0000 0.0000
O ×4 at 0.5000 0.0000 0.7500
Volume 103.0 Å³ per formula unit, formation energy -2.910 eV/atom

---

Sr2SmBiO6
Space group P2_1/c (No. 14), 20 atoms in the conventional cell
Cell: a = 5.897 Å, b = 6.044 Å, c = 10.252 Å, β = 124.90 °
Sr ×4 at 0.2619 0.5463 0.2497
Sm ×2 at 0.0000 0.0000 0.0000
Bi ×2 at 0.5000 0.0000 0.5000
O ×4 at 0.1657 0.9637 0.2624
O ×4 at 0.6364 0.2836 0.4463
O ×4 at 0.7356 0.8056 0.4510
Volume 149.8 Å³ per formula unit, formation energy -2.671 eV/atom

---

Sm2Bi2Ti3O12
Space group I4/mmm (No. 139), 38 atoms in the conventional cell
Cell: a = 3.782 Å, c = 32.251 Å
Sm ×4 at 0.0000 0.0000 0.0659
Ti ×4 at 0.0000 0.0000 0.3724
Ti ×2 at 0.0000 0.0000 0.5000
Bi ×4 at 0.0000 0.0000 0.2109
O ×4 at 0.5000 0.5000 0.1824
O ×8 at 0.0000 0.5000 0.1140
O ×4 at 0.0000 0.5000 0.2500
O ×4 at 0.5000 0.0000 0.5000
O ×4 at 0.5000 0.5000 0.0591
Volume 230.7 Å³ per formula unit, formation energy -2.911 eV/atom

---

SmBiW2O9
Space group Pnma (No. 62), 52 atoms in the conventional cell
Cell: a = 32.259 Å, b = 5.640 Å, c = 3.996 Å
Sm ×4 at 0.1667 0.2500 0.7681
Bi ×4 at 0.9725 0.7500 0.8088
W ×4 at 0.2060 0.7500 0.2022
W ×4 at 0.0777 0.7500 0.7035
O ×8 at 0.0280 0.9774 0.7675
O ×8 at 0.1111 0.9976 0.7687
O ×8 at 0.1785 0.4754 0.2720
O ×4 at 0.0721 0.7500 0.2594
O ×4 at 0.2400 0.2500 0.7771
O ×4 at 0.2021 0.7500 0.7579
Volume 181.7 Å³ per formula unit, formation energy -2.421 eV/atom

Crystal structures of SrCaSmBiO6 (±7 meV/atom)

a) P-1, 145.0 Å³ per formula unit, relative energy 0 meV/atom; a = 5.800 Å, b = 6.001 Å, c = 8.330 Å, α = 90.0 °, β = 90.2 °, γ = 90.2 °
   Sr: 8 O at 2.49–2.98 Å
   Ca: 8 O at 2.34–3.03 Å
   Sm: 6 O at 2.26–2.31 Å
   Bi: 6 O at 2.08–2.11 Å
   O: 1 Bi at 2.08–2.11 Å, 1 Sm at 2.26–2.31 Å, 1 to 2 Ca at 2.34–3.03 Å, 1 to 2 Sr at 2.49–2.98 Å
b) P42_12, 147.7 Å³ per formula unit, relative energy 78 meV/atom; a = 5.873 Å, c = 8.565 Å
   Sr: 8 O at 2.63–2.94 Å
   Ca: 8 O at 2.53–2.94 Å
   Sm: 6 O at 2.19–2.28 Å
   Bi: 6 O at 2.04–2.08 Å
   O: 1 Bi at 2.04–2.08 Å, 1 Sm at 2.19–2.28 Å, 0 to 4 Ca at 2.53–2.94 Å, 0 to 4 Sr at 2.63–2.94 Å
c) F-43m, 154.4 Å³ per formula unit, relative energy 194 meV/atom; a = 8.517 Å
   Sr: 12 O at 3.01 Å
   Ca: 12 O at 3.01 Å
   Sm: 6 O at 2.21 Å
   Bi: 6 O at 2.05 Å
   O: 1 Bi at 2.05 Å, 1 Sm at 2.21 Å, 2 Sr at 3.01 Å, 2 Ca at 3.01 Å
d) Pnnn, 147.3 Å³ per formula unit, relative energy 34 meV/atom; a = 8.365 Å, b = 8.386 Å, c = 8.400 Å
   Sr: 8 to 12 O at 2.49–3.11 Å
   Ca: 4 O at 2.33–2.36 Å
   Sm: 6 O at 2.25–2.29 Å
   Bi: 6 O at 2.07–2.09 Å
   O: 1 Bi at 2.07–2.09 Å, 1 Sm at 2.25–2.29 Å, 0 to 1 Ca at 2.33–2.36 Å, 1 to 2 Sr at 2.49–3.11 Å